Relaxed crystal structures (calculated, from a machine-learned potential, ±1.2 kcal/mol per atom)

CdMn2O4
Space group I4_1/amd (No. 141), 28 atoms in the conventional cell, origin choice 2
Cell: a = 5.824 Å, c = 9.717 Å
Mn ×8 at 0.0000 0.0000 0.5000; neighbours 6 O at 1.93–2.28 Å
Cd ×4 at 0.0000 0.7500 0.1250; neighbours 4 O at 2.14 Å
O ×16 at 0.0000 0.0333 0.2660; neighbours 3 Mn at 1.93–2.28 Å, 1 Cd at 2.14 Å
Volume 82.4 Å³ per formula unit, formation energy -303 kcal/mol
Same arrangement of atoms: ZnNi2O4, NiMn2O4, CoMn2O4

Cd4MnO5
Space group C2/m (No. 12), 40 atoms in the conventional cell
Cell: a = 14.268 Å, b = 3.267 Å, c = 10.862 Å, β = 102.00 °
Mn ×4 at 0.1007 0.0000 0.2995; neighbours 6 O at 2.25 Å
Cd ×2 at 0.0000 0.5000 0.5000; neighbours 6 O at 2.31–2.33 Å
Cd ×2 at 0.0000 0.0000 0.0000; neighbours 6 O at 2.32–2.37 Å
Cd ×4 at 0.1992 0.0000 0.5965; neighbours 6 O at 2.30–2.39 Å
Cd ×4 at 0.1008 0.5000 0.7990; neighbours 6 O at 2.31–2.35 Å
Cd ×4 at 0.2009 0.5000 0.1025; neighbours 6 O at 2.31–2.33 Å
O ×4 at 0.9546 0.0000 0.3487; neighbours 1 Mn at 2.26 Å, 5 Cd at 2.31–2.39 Å
O ×4 at 0.1479 0.5000 0.4409; neighbours 2 Mn at 2.25 Å, 4 Cd at 2.30–2.36 Å
O ×4 at 0.9481 0.5000 0.8422; neighbours 2 Mn at 2.25 Å, 4 Cd at 2.32–2.37 Å
O ×4 at 0.1503 0.0000 0.9504; neighbours 6 Cd at 2.31–2.33 Å
O ×4 at 0.2477 0.0000 0.2547; neighbours 1 Mn at 2.25 Å, 5 Cd at 2.31–2.35 Å
Volume 123.8 Å³ per formula unit, formation energy -338 kcal/mol

CdMn2O3
Space group Immm (No. 71), 12 atoms in the conventional cell
Cell: a = 3.180 Å, b = 4.532 Å, c = 9.582 Å
Mn ×4 at 0.5000 0.0000 0.6671; neighbours 6 O at 2.18–2.27 Å
Cd ×2 at 0.0000 0.5000 0.5000; neighbours 6 O at 2.27–2.33 Å
O ×2 at 0.5000 0.5000 0.0000; neighbours 4 Mn at 2.26 Å, 2 Cd at 2.27 Å
O ×4 at 0.5000 0.5000 0.6773; neighbours 4 Mn at 2.18–2.27 Å, 2 Cd at 2.33 Å
Volume 69.0 Å³ per formula unit, formation energy -247 kcal/mol

Cd3Mn3Te2O12
Space group R3 (No. 146), 60 atoms in the conventional cell
Cell: a = 8.974 Å, c = 10.854 Å
Mn ×9 at 0.7358 0.9605 0.2120; neighbours 6 O at 2.11–2.43 Å
Cd ×9 at 0.9288 0.3716 0.1192; neighbours 6 O at 2.20–2.43 Å
Te ×3 at 0.3333 0.6667 0.1600; neighbours 6 O at 1.92 Å
Te ×3 at 0.3333 0.6667 0.6711; neighbours 6 O at 1.92 Å
O ×9 at 0.1406 0.6417 0.0653; neighbours 1 Te at 1.93 Å, 2 Mn at 2.11–2.43 Å, 1 Cd at 2.29 Å
O ×9 at 0.5285 0.7028 0.2565; neighbours 1 Te at 1.92 Å, 1 Mn at 2.18 Å, 2 Cd at 2.21–2.43 Å
O ×9 at 0.8502 0.8208 0.1154; neighbours 1 Te at 1.92 Å, 2 Mn at 2.20–2.24 Å, 1 Cd at 2.20 Å
O ×9 at 0.8240 0.5171 0.2322; neighbours 1 Te at 1.92 Å, 1 Mn at 2.16 Å, 2 Cd at 2.31 Å
Volume 252.3 Å³ per formula unit, formation energy -744 kcal/mol
Same arrangement of atoms: Co3Mn3Te2O12

Cd2MnTeO6
Space group P1 (No. 1), 20 atoms in the conventional cell
Cell: a = 6.335 Å, b = 6.362 Å, c = 6.366 Å, α = 90.19 °, β = 90.93 °, γ = 90.31 °
Mn ×1 at 0.2529 0.9464 0.4362; neighbours 6 O at 2.12–2.34 Å
Mn ×1 at 0.4382 0.2510 0.9503; neighbours 6 O at 2.12–2.48 Å
Cd ×1 at 0.9465 0.4352 0.2510; neighbours 6 O at 2.21–2.48 Å
Cd ×1 at 0.7469 0.0502 0.5617; neighbours 6 O at 2.21–2.39 Å
Cd ×1 at 0.5625 0.7488 0.0488; neighbours 6 O at 2.19–2.47 Å
Cd ×1 at 0.0489 0.5635 0.7475; neighbours 6 O at 2.22–2.45 Å
Te ×1 at 0.4933 0.4951 0.4981; neighbours 6 O at 1.92 Å
Te ×1 at 0.0055 0.0037 0.9999; neighbours 6 O at 1.92 Å
O ×1 at 0.2951 0.9628 0.0849; neighbours 1 Te at 1.92 Å, 1 Cd at 2.19 Å, 2 Mn at 2.22–2.26 Å
O ×1 at 0.0911 0.2900 0.9585; neighbours 1 Te at 1.92 Å, 1 Mn at 2.22 Å, 2 Cd at 2.22–2.28 Å
O ×1 at 0.9649 0.0722 0.2904; neighbours 1 Te at 1.92 Å, 1 Mn at 2.19 Å, 2 Cd at 2.23–2.33 Å
O ×1 at 0.7157 0.0597 0.9243; neighbours 1 Te at 1.93 Å, 1 Mn at 2.15 Å, 2 Cd at 2.32–2.34 Å
O ×1 at 0.9223 0.7164 0.0424; neighbours 1 Te at 1.92 Å, 3 Cd at 2.24–2.29 Å
O ×1 at 0.0560 0.9282 0.7128; neighbours 1 Te at 1.92 Å, 1 Mn at 2.18 Å, 2 Cd at 2.31–2.33 Å
O ×1 at 0.4193 0.2088 0.5630; neighbours 1 Te at 1.93 Å, 2 Mn at 2.12–2.48 Å, 1 Cd at 2.31 Å
O ×1 at 0.5567 0.4279 0.2103; neighbours 1 Te at 1.93 Å, 1 Mn at 2.12 Å, 2 Cd at 2.29–2.48 Å
O ×1 at 0.2086 0.5811 0.4331; neighbours 1 Te at 1.93 Å, 2 Cd at 2.21–2.26 Å, 1 Mn at 2.34 Å
O ×1 at 0.5600 0.7837 0.4350; neighbours 1 Te at 1.93 Å, 2 Cd at 2.21–2.47 Å, 1 Mn at 2.21 Å
O ×1 at 0.4337 0.5512 0.7884; neighbours 1 Te at 1.92 Å, 1 Mn at 2.17 Å, 2 Cd at 2.22–2.45 Å
O ×1 at 0.7818 0.4242 0.5636; neighbours 1 Te at 1.92 Å, 3 Cd at 2.22–2.39 Å
Volume 128.3 Å³ per formula unit, formation energy -355 kcal/mol

MnPd2Cd
Space group Cmmm (No. 65), 8 atoms in the conventional cell
Cell: a = 6.013 Å, b = 6.888 Å, c = 3.049 Å
Mn ×2 at 0.0000 0.0000 0.5000; neighbours 8 Pd at 2.75 Å, 4 Cd at 3.01–3.44 Å, 2 Mn at 3.05 Å
Cd ×2 at 0.5000 0.0000 0.5000; neighbours 8 Pd at 2.75 Å, 4 Mn at 3.01–3.44 Å, 2 Cd at 3.05 Å
Pd ×4 at 0.2500 0.2500 0.0000; neighbours 4 Cd at 2.75 Å, 4 Mn at 2.75 Å, 6 Pd at 3.01–3.44 Å
Volume 63.1 Å³ per formula unit, formation energy -43 kcal/mol

MnRh2Cd
Space group Pmm2 (No. 25), 4 atoms in the conventional cell
Cell: a = 2.870 Å, b = 4.571 Å, c = 4.627 Å
Mn ×1 at 0.0000 0.0000 0.7182; neighbours 6 Rh at 2.63–2.81 Å, 4 Cd at 2.82 Å, 2 Mn at 2.87 Å
Cd ×1 at 0.5000 0.5000 0.5410; neighbours 6 Rh at 2.71–2.79 Å, 4 Mn at 2.82 Å, 2 Cd at 2.87 Å
Rh ×1 at 0.0000 0.5000 0.0454; neighbours 4 Cd at 2.71–2.74 Å, 2 Mn at 2.74 Å, 6 Rh at 2.79–2.87 Å
Rh ×1 at 0.5000 0.0000 0.1954; neighbours 4 Mn at 2.63–2.81 Å, 6 Rh at 2.79–2.87 Å, 2 Cd at 2.79 Å
Volume 60.7 Å³ per formula unit, formation energy -6 kcal/mol

Cd4MnS5
Space group R3m (No. 160), 30 atoms in the conventional cell
Cell: a = 4.094 Å, c = 50.061 Å
Mn ×3 at 0.3333 0.6667 0.0672; neighbours 4 S at 2.43–2.47 Å
Cd ×3 at 0.0000 0.0000 0.0013; neighbours 4 S at 2.52 Å
Cd ×3 at 0.3333 0.6667 0.2670; neighbours 4 S at 2.52 Å
Cd ×3 at 0.0000 0.0000 0.1995; neighbours 4 S at 2.52 Å
Cd ×3 at 0.6667 0.3333 0.1318; neighbours 4 S at 2.52 Å
S ×3 at 0.6667 0.3333 0.2842; neighbours 4 Cd at 2.52 Å
S ×3 at 0.3333 0.6667 0.2167; neighbours 4 Cd at 2.52 Å
S ×3 at 0.0000 0.0000 0.1491; neighbours 4 Cd at 2.52 Å
S ×3 at 0.6667 0.3333 0.0813; neighbours 3 Mn at 2.47 Å, 1 Cd at 2.53 Å
S ×3 at 0.3333 0.6667 0.0186; neighbours 1 Mn at 2.43 Å, 3 Cd at 2.52 Å
Volume 242.2 Å³ per formula unit, formation energy -198 kcal/mol
Same arrangement of atoms: InGa4Sb5, Zn4MnSe5, Zn4FeS5, Zn4FeSe5